Relaxed crystal structure (computed, from a machine-learned potential, ±3 kJ/mol per atom)

### SrMn7O12
Space group R-3 (No. 148), 60 atoms in the conventional cell
Cell: a = 10.458 Å, c = 6.364 Å
Sr ×3 at 0.6667 0.3333 0.3333; neighbours 12 O at 2.62–2.69 Å
Mn ×9 at 0.5000 0.0000 0.0000; neighbours 4 O at 1.91 Å
Mn ×9 at 0.5000 0.0000 0.5000; neighbours 6 O at 1.90–2.04 Å
Mn ×3 at 0.6667 0.3333 0.8333; neighbours 6 O at 1.91 Å
O ×18 at 0.3826 0.9403 0.7483; neighbours 3 Mn at 1.90–2.03 Å, 1 Sr at 2.69 Å
O ×18 at 0.5112 0.1880 0.0035; neighbours 3 Mn at 1.91–2.04 Å, 1 Sr at 2.62 Å
Volume 200.9 Å³ per formula unit, formation energy -4191 kJ/mol